Polymorphs of Ta5Si3 (computed, ±7 meV/atom)

A) I4/mcm, 125.5 Å³ per formula unit, energy above the lowest 46 meV/atom; a = 9.933 Å, c = 5.088 Å
   Ta (0.575, 0.280, 0.000): 6 Si at 2.64–2.93 Å, 9 Ta at 2.88–3.26 Å
   Ta (0.500, 0.000, 0.750): 10 Ta at 2.54–3.15 Å, 4 Si at 2.65 Å
   Si (0.665, 0.165, 0.500): 10 Ta at 2.64–2.93 Å
   Si (0.000, 0.000, 0.250): 2 Si at 2.54 Å, 8 Ta at 2.64 Å
B) I4/mcm, 125.5 Å³ per formula unit, energy above the lowest 0 meV/atom; a = 6.507 Å, c = 11.856 Å
   Ta (0.836, 0.664, 0.350): 5 Si at 2.60–2.70 Å, 11 Ta at 2.84–3.56 Å
   Ta (0.000, 0.000, 0.500): 6 Si at 2.55–2.96 Å, 8 Ta at 3.01 Å
   Si (0.130, 0.630, 0.500): 1 Si at 2.40 Å, 8 Ta at 2.55–2.63 Å
   Si (0.500, 0.500, 0.250): 10 Ta at 2.70–2.96 Å
C) P6_3/mcm, 126.5 Å³ per formula unit, energy above the lowest 113 meV/atom; a = 7.473 Å, c = 5.230 Å
   Ta (0.755, 0.755, 0.250): 5 Si at 2.59–2.85 Å, 10 Ta at 3.16–3.19 Å
   Ta (0.667, 0.333, 0.000): 8 Ta at 2.62–3.16 Å, 6 Si at 2.64 Å
   Si (0.000, 0.604, 0.250): 9 Ta at 2.59–2.85 Å

* * *

Polymorphs of Ta6S (±5 kJ/mol)

1) P-1, 121.4 Å³ per formula unit, relative energy 1.8 kJ/mol
   Ta: 2 S at 2.54–3.20 Å, 3 Ta at 2.97–2.99 Å
   Ta: 2 S at 2.45 Å, 3 Ta at 2.77–2.87 Å
   Ta: 12 Ta at 2.63–3.00 Å
   Ta: 1 S at 2.49 Å, 4 Ta at 2.86–3.01 Å
   Ta: 2 S at 2.44–2.52 Å, 3 Ta at 2.85–2.93 Å
   Ta: 1 S at 2.47 Å, 5 Ta at 2.72–2.99 Å
   Ta: 12 Ta at 2.63–3.01 Å
   S: 8 Ta at 2.44–3.20 Å
2) C2/c, 121.5 Å³ per formula unit, relative energy 0.0 kJ/mol
   Ta: 2 S at 2.54–3.23 Å, 4 Ta at 2.96–3.00 Å
   Ta: 2 S at 2.44–2.54 Å, 4 Ta at 2.87–2.98 Å
   Ta: 1 S at 2.49 Å, 4 Ta at 2.86–3.00 Å
   Ta: 2 S at 2.46 Å, 3 Ta at 2.79–2.84 Å
   Ta: 1 S at 2.47 Å, 5 Ta at 2.71–2.98 Å
   Ta: 12 Ta at 2.64–3.00 Å
   S: 8 Ta at 2.44–3.23 Å

* * *

Polymorphs of TaBr5 (±4 kJ/mol)

A) C2/m, 181.0 Å³ per formula unit, relative energy 0.0 kJ/mol; a = 19.218 Å, b = 18.572 Å, c = 6.086 Å, β = 90.6 °
   Ta: 6 Br at 2.41–2.70 Å
   Br: 1 to 2 Ta at 2.41–2.70 Å
B) Pnma, 180.8 Å³ per formula unit, relative energy 0.1 kJ/mol; a = 12.821 Å, b = 18.551 Å, c = 6.083 Å
   Ta: 6 Br at 2.41–2.70 Å
   Br: 1 to 2 Ta at 2.41–2.70 Å

* * *

Polymorphs of TaCo2 (±0.5 kcal/mol)

a) P6_3/mmc, 37.8 Å³ per formula unit, energy above the lowest 0.0 kcal/mol; a = 4.750 Å, c = 15.479 Å
   Ta (0.667, 0.333, 0.344): 12 Co at 2.77–2.79 Å, 4 Ta at 2.91 Å
   Ta (0.000, 0.000, 0.592): 12 Co at 2.77–2.79 Å, 4 Ta at 2.85–2.91 Å
   Co (0.000, 0.500, 0.500): 6 Co at 2.38 Å, 6 Ta at 2.77 Å
   Co (0.164, 0.328, 0.250): 6 Co at 2.34–2.41 Å, 6 Ta at 2.79 Å
   Co (0.333, 0.667, 0.374): 6 Co at 2.37–2.39 Å, 6 Ta at 2.78 Å

b) Fd-3m, 37.8 Å³ per formula unit, energy above the lowest 0.1 kcal/mol; a = 6.715 Å; origin choice 2
   Ta (0.125, 0.625, 0.625): 12 Co at 2.78 Å, 4 Ta at 2.91 Å
   Co (0.250, 0.500, 0.250): 6 Co at 2.37 Å, 6 Ta at 2.78 Å

c) P6_3/mmc, 37.9 Å³ per formula unit, energy above the lowest 0.3 kcal/mol; a = 4.753 Å, c = 7.737 Å
   Ta (0.667, 0.333, 0.565): 12 Co at 2.78 Å, 4 Ta at 2.87–2.92 Å
   Co (0.169, 0.337, 0.750): 6 Co at 2.35–2.40 Å, 6 Ta at 2.78 Å
   Co (0.000, 0.000, 0.500): 6 Co at 2.38 Å, 6 Ta at 2.79 Å